Isostructural EMo8Ga40, E = Sc, Y and La, R-3 (No. 148) (calculated, ±0.05 eV per atom)

{"compound": "ScMo8Ga40", "a (Å)": "13.964", "c (Å)": "15.126", "formation energy from the elements (eV per formula unit)": "-9.23"}
{"compound": "YMo8Ga40", "a (Å)": "13.960", "c (Å)": "15.219", "formation energy from the elements (eV per formula unit)": "-9.48"}
{"compound": "LaMo8Ga40", "a (Å)": "13.947", "c (Å)": "15.333", "formation energy from the elements (eV per formula unit)": "-9.39"}

Isostructural Nd3L, L = Al, Ga, In and Tl, Pm-3m (No. 221)

compound  a (Å)  volume per formula unit (Å³)  L–Nd distance (Å)  formation energy from the elements (eV per formula unit)
Nd3Al     4.814  111.6                         3.40               -0.90
Nd3Ga     4.757  107.6                         3.36               -1.27
Nd3In     4.884  116.5                         3.45               -1.50
Nd3Tl     4.878  116.0                         3.45               -1.40

Isostructural ZNi2Cd20, Z = La, Pr, Nd, Sm and Tb, Fd-3m (No. 227) (±1.2 kcal/mol per atom)

compound   a (Å)   volume per formula unit (Å³)  Z–Cd distance (Å)  energy of formation (kcal/mol)
LaNi2Cd20  15.495  465.1                         3.35               -67
PrNi2Cd20  15.451  461.1                         3.35               -67
NdNi2Cd20  15.446  460.6                         3.34               -66
SmNi2Cd20  15.426  458.8                         3.34               -64
TbNi2Cd20  15.398  456.4                         3.33               -62